Ba4Cu5PdY2O14 polymorphs (computed, ±17 kJ/mol)

A) Fmmm, 344.8 Å³ per formula unit, energy above the lowest 5.8 kJ/mol; a = 7.611 Å, b = 7.748 Å, c = 23.386 Å
   Ba: 10 O at 2.72–2.98 Å
   Y: 8 O at 2.38–2.40 Å
   Cu: 4 to 5 O at 1.85–2.35 Å
   Pd: 4 O at 1.96–2.01 Å
   O: 0 to 1 Pd at 1.96–2.01 Å, 1 to 2 Cu at 1.85–2.35 Å, 2 to 4 Ba at 2.72–2.98 Å, 0 to 2 Y at 2.38–2.40 Å

B) Pmmm, 345.3 Å³ per formula unit, energy above the lowest 0.0 kJ/mol; a = 3.802 Å, b = 3.868 Å, c = 23.477 Å
   Ba: 10 O at 2.72–2.97 Å
   Y: 8 O at 2.37–2.39 Å
   Cu: 4 to 5 O at 1.84–2.28 Å
   Pd: 4 O at 1.93–2.00 Å
   O: 0 to 2 Cu at 1.84–2.28 Å, 2 to 4 Ba at 2.72–2.97 Å, 0 to 2 Pd at 1.93–2.00 Å, 0 to 2 Y at 2.37–2.39 Å

Crystal structures (±0.05 eV per atom)

### LaYPd2
Space group Fm-3m (No. 225), 16 atoms in the conventional cell
Cell: a = 7.128 Å
La ×4 at 0.0000 0.0000 0.0000; neighbours 8 Pd at 3.09 Å, 6 Y at 3.56 Å, 12 La at 5.04 Å
Y ×4 at 0.0000 0.5000 0.0000; neighbours 8 Pd at 3.09 Å, 6 La at 3.56 Å
Pd ×8 at 0.7500 0.7500 0.2500; neighbours 4 La at 3.09 Å, 4 Y at 3.09 Å
Volume 90.5 Å³ per formula unit, formation energy -3.10 eV per formula unit

### CoFeO4
Space group P2/m (No. 10), 6 atoms in the conventional cell
Cell: a = 4.666 Å, b = 2.812 Å, c = 4.848 Å, β = 110.09 °
Fe ×1 at 0.0000 0.0000 0.5000; neighbours 6 O at 1.85–1.88 Å
Co ×1 at 0.0000 0.5000 0.0000; neighbours 6 O at 1.88 Å
O ×2 at 0.2188 0.5000 0.7368; neighbours 2 Fe at 1.88 Å, 1 Co at 1.89 Å
O ×2 at 0.2131 0.0000 0.2406; neighbours 1 Fe at 1.85 Å, 2 Co at 1.88 Å
Volume 59.7 Å³ per formula unit, formation energy -6.34 eV per formula unit

### K4La6OsI14
Space group Ccce (No. 68), 200 atoms in the conventional cell, origin choice 2
Cell: a = 18.070 Å, b = 18.631 Å, c = 25.178 Å
K ×16 at 0.5710 0.6108 0.4294; neighbours 7 I at 3.40–4.21 Å
K ×16 at 0.1398 0.1802 0.9256; neighbours 7 I at 3.40–4.06 Å
La ×8 at 0.7500 0.0000 0.4319; neighbours 5 I at 3.21–3.37 Å
La ×16 at 0.6052 0.4753 0.1849; neighbours 5 I at 3.24–3.45 Å
La ×16 at 0.2780 0.1555 0.6840; neighbours 5 I at 3.16–3.38 Å
La ×8 at 0.2500 0.5000 0.1989; neighbours 5 I at 3.19–3.35 Å
Os ×8 at 0.2500 0.5000 0.8148
I ×16 at 0.7744 0.3277 0.0550; neighbours 2 La at 3.26 Å, 2 K at 3.61–3.70 Å
I ×8 at 0.7500 0.5000 0.4343; neighbours 2 La at 3.35 Å, 4 K at 3.84–3.91 Å
I ×16 at 0.1958 0.3353 0.1837; neighbours 3 La at 3.24–3.38 Å, 2 K at 3.77–4.06 Å
I ×16 at 0.4252 0.5257 0.9429; neighbours 2 La at 3.21–3.26 Å, 2 K at 3.59–3.68 Å
I ×16 at 0.5832 0.9464 0.6849; neighbours 3 La at 3.19–3.45 Å, 2 K at 3.79–4.21 Å
I ×16 at 0.5477 0.6409 0.1777; neighbours 2 La at 3.16–3.26 Å, 1 K at 3.49 Å
I ×16 at 0.3926 0.1981 0.1784; neighbours 2 La at 3.19–3.24 Å, 1 K at 3.51 Å
I ×8 at 0.0000 0.2500 0.5004; neighbours 4 K at 3.40 Å
Volume 1059.5 Å³ per formula unit, formation energy -37.89 eV per formula unit

### MgSmTiO3
Space group R3m (No. 160), 18 atoms in the conventional cell
Cell: a = 5.607 Å, c = 8.601 Å
Sm ×3 at 0.3333 0.6667 0.2775; neighbours 9 O at 2.33–3.05 Å
Mg ×3 at 0.3333 0.6667 0.9306; neighbours 3 O at 1.94 Å
Ti ×3 at 0.3333 0.6667 0.6284; neighbours 6 O at 2.11–2.21 Å
O ×9 at 0.9990 0.4995 0.4712; neighbours 1 Mg at 1.94 Å, 2 Ti at 2.11–2.21 Å, 3 Sm at 2.33–3.05 Å
Volume 78.1 Å³ per formula unit, formation energy -14.27 eV per formula unit

### Li2Mn2C2O7
Space group P2_1/c (No. 14), 52 atoms in the conventional cell
Cell: a = 10.340 Å, b = 5.951 Å, c = 9.358 Å, β = 112.29 °
Li ×4 at 0.9880 0.4677 0.2214; neighbours 4 O at 1.91–2.21 Å
Li ×4 at 0.8519 0.6811 0.9516; neighbours 4 O at 1.85–2.10 Å
Mn ×4 at 0.3483 0.9370 0.4269; neighbours 6 O at 2.07–2.34 Å
Mn ×4 at 0.4559 0.5542 0.6604; neighbours 6 O at 2.00–2.46 Å
C ×4 at 0.2749 0.4003 0.3779; neighbours 3 O at 1.26–1.30 Å
C ×4 at 0.1391 0.7269 0.5857; neighbours 3 O at 1.28–1.30 Å
O ×4 at 0.3625 0.5646 0.3979; neighbours 1 C at 1.30 Å, 3 Mn at 2.24–2.27 Å
O ×4 at 0.4959 0.3862 0.8581; neighbours 4 Mn at 2.00–2.14 Å
O ×4 at 0.1726 0.3693 0.2525; neighbours 1 C at 1.26 Å, 2 Li at 1.85–1.91 Å
O ×4 at 0.2983 0.2679 0.4939; neighbours 1 C at 1.29 Å, 1 Li at 1.88 Å, 2 Mn at 2.19–2.46 Å
O ×4 at 0.0247 0.7758 0.1104; neighbours 1 C at 1.29 Å, 3 Li at 1.93–2.21 Å
O ×4 at 0.2423 0.6073 0.6696; neighbours 1 C at 1.28 Å, 2 Mn at 2.25 Å
O ×4 at 0.1477 0.8486 0.4746; neighbours 1 C at 1.30 Å, 2 Li at 1.97–2.10 Å, 1 Mn at 2.34 Å
Volume 133.2 Å³ per formula unit, formation energy -25.36 eV per formula unit

### Dy5Co2B6
Space group R-3m (No. 166), 39 atoms in the conventional cell
Cell: a = 5.375 Å, c = 23.059 Å
Dy ×3 at 0.6667 0.3333 0.3333; neighbours 2 Co at 2.72 Å, 12 Dy at 3.63 Å
Dy ×6 at 0.6667 0.3333 0.0815; neighbours 6 B at 2.66 Å, 4 Co at 3.09–3.21 Å, 7 Dy at 3.10–3.78 Å
Dy ×6 at 0.3333 0.6667 0.2511; neighbours 6 B at 2.64 Å, 8 Dy at 3.10–3.89 Å, 3 Co at 3.21 Å
Co ×6 at 0.6667 0.3333 0.2155; neighbours 6 B at 2.12 Å, 8 Dy at 2.72–3.21 Å
B ×18 at 0.6647 0.6667 0.1667; neighbours 3 B at 1.78–1.81 Å, 2 Co at 2.12 Å, 4 Dy at 2.64–2.66 Å
Volume 192.3 Å³ per formula unit, formation energy -7.00 eV per formula unit

Y2RPd (Fm-3m), R = Tc, Ru, Rh and Ag (±5 kJ/mol per atom)

| compound | a (Å) | volume per formula unit (Å³) | R–Y distance (Å) | formation energy (kJ/mol) |
| --- | --- | --- | --- | --- |
| Y2TcPd | 6.865 | 80.9 | 2.97 | -133 |
| Y2RuPd | 6.841 | 80.0 | 2.96 | -238 |
| Y2RhPd | 6.869 | 81.0 | 2.97 | -337 |
| Y2AgPd | 7.070 | 88.4 | 3.06 | -225 |

YPdAl polymorphs (±7 meV/atom)

A) Pnma, 58.4 Å³ per formula unit, energy above the lowest 0 meV/atom
   Y: 6 Pd at 2.84–3.75 Å, 6 Al at 3.05–3.26 Å, 6 Y at 3.59–4.43 Å
   Al: 4 Pd at 2.59–2.66 Å, 6 Y at 3.05–3.26 Å
   Pd: 4 Al at 2.59–2.66 Å, 6 Y at 2.84–3.75 Å

B) P-62m, 58.6 Å³ per formula unit, energy above the lowest 10 meV/atom
   Y: 5 Pd at 2.91–3.01 Å, 6 Al at 3.15–3.25 Å, 6 Y at 3.78–3.87 Å
   Al: 4 Pd at 2.61–2.81 Å, 6 Y at 3.15–3.25 Å
   Pd: 3 Al at 2.81 Å, 6 Y at 2.91 Å
   Pd: 6 Al at 2.61 Å, 3 Y at 3.01 Å

YPdSb polymorphs (±1.9 kJ/mol)

a) F-43m, 68.8 Å³ per formula unit, relative energy 0.0 kJ/mol; a = 6.505 Å
   Y (0.250, 0.750, 0.750): 4 Pd at 2.82 Å, 6 Sb at 3.25 Å, 12 Y at 4.60 Å
   Sb (0.250, 0.250, 0.750): 4 Pd at 2.82 Å, 6 Y at 3.25 Å
   Pd (0.500, 0.500, 0.500): 4 Y at 2.82 Å, 4 Sb at 2.82 Å

b) F-43m, 78.3 Å³ per formula unit, relative energy 236.5 kJ/mol; a = 6.791 Å
   Y (0.000, 0.000, 0.000): 4 Pd at 2.94 Å, 4 Sb at 2.94 Å
   Sb (0.750, 0.750, 0.250): 4 Y at 2.94 Å, 6 Pd at 3.40 Å
   Pd (0.750, 0.250, 0.250): 4 Y at 2.94 Å, 6 Sb at 3.40 Å

Crystal structures (±0.05 eV/atom)

### YPd2Ga
Space group Pnma (No. 62), 16 atoms in the conventional cell
Cell: a = 7.231 Å, b = 7.077 Å, c = 5.565 Å
Y ×4; neighbours 5 Ga at 2.96–3.80 Å, 10 Pd at 3.01–3.56 Å, 4 Y at 3.81–3.90 Å
Ga ×4; neighbours 6 Pd at 2.51–2.60 Å, 5 Y at 2.96–3.80 Å
Pd ×8; neighbours 3 Ga at 2.51–2.60 Å, 4 Pd at 2.81–3.03 Å, 5 Y at 3.01–3.56 Å
Volume 71.2 Å³ per formula unit, formation energy -0.955 eV/atom

### C2H6NO
Space group Pmmn (No. 59), 40 atoms in the conventional cell
Cell: a = 6.881 Å, b = 8.245 Å, c = 5.410 Å
H ×4; neighbours 1 C at 1.09 Å
H ×8; neighbours 1 C at 1.09 Å
H ×8; neighbours 1 C at 1.09 Å
H ×4; neighbours 1 C at 1.09 Å
C ×4; neighbours 3 H at 1.09 Å, 1 N at 1.49 Å
C ×4; neighbours 3 H at 1.09 Å, 1 N at 1.49 Å
N ×2; neighbours 2 O at 1.26 Å
N ×2; neighbours 4 C at 1.49 Å
O ×4; neighbours 1 N at 1.26 Å
Volume 76.7 Å³ per formula unit, formation energy -0.204 eV/atom

### NaMnCPO7
Space group Cm (No. 8), 88 atoms in the conventional cell
Cell: a = 10.110 Å, b = 12.285 Å, c = 10.049 Å, β = 118.35 °
Na ×4; neighbours 7 O at 2.25–3.02 Å
Na ×4; neighbours 7 O at 2.24–2.75 Å
Mn ×2; neighbours 6 O at 1.87–1.95 Å, 1 C at 2.35 Å
Mn ×2; neighbours 6 O at 1.85–1.95 Å, 1 C at 2.35 Å
Mn ×4; neighbours 6 O at 1.88–1.91 Å, 1 C at 2.35 Å
P ×4; neighbours 4 O at 1.52–1.54 Å
P ×2; neighbours 4 O at 1.51–1.56 Å
P ×2; neighbours 4 O at 1.52 Å
C ×2; neighbours 3 O at 1.23–1.32 Å, 1 Mn at 2.35 Å
C ×2; neighbours 3 O at 1.19–1.35 Å, 1 Mn at 2.35 Å
C ×4; neighbours 3 O at 1.21–1.32 Å, 1 Mn at 2.35 Å
O ×4; neighbours 1 C at 1.21 Å, 1 Na at 2.25 Å
O ×2; neighbours 1 C at 1.35 Å, 1 Mn at 1.90 Å, 2 Na at 2.57 Å
O ×2; neighbours 1 C at 1.30 Å, 1 Mn at 1.90 Å
O ×2; neighbours 1 C at 1.32 Å, 1 Mn at 1.95 Å, 2 Na at 2.46 Å
O ×2; neighbours 1 C at 1.34 Å, 1 Mn at 1.85 Å
O ×4; neighbours 1 P at 1.53 Å, 1 Mn at 1.89 Å, 1 Na at 2.38 Å
O ×4; neighbours 1 P at 1.53 Å, 1 Mn at 1.87 Å, 1 Na at 3.02 Å
O ×2; neighbours 1 P at 1.51 Å, 1 Mn at 1.87 Å
O ×4; neighbours 1 P at 1.54 Å, 1 Mn at 1.91 Å, 1 Na at 2.75 Å
O ×2; neighbours 1 P at 1.53 Å, 1 Mn at 1.95 Å, 2 Na at 2.52 Å
O ×4; neighbours 1 P at 1.52 Å, 1 Mn at 1.91 Å, 1 Na at 2.45 Å
O ×2; neighbours 1 P at 1.56 Å, 1 Mn at 1.90 Å, 2 Na at 2.75 Å
O ×2; neighbours 1 P at 1.52 Å, 1 Mn at 1.92 Å
O ×4; neighbours 1 P at 1.53 Å, 1 Mn at 1.88 Å, 1 Na at 2.71 Å
O ×4; neighbours 1 P at 1.54 Å, 1 Mn at 1.88 Å, 1 Na at 2.40 Å
O ×4; neighbours 1 C at 1.32 Å, 1 Mn at 1.89 Å, 1 Na at 2.24 Å
O ×4; neighbours 1 C at 1.32 Å, 1 Mn at 1.91 Å, 1 Na at 2.30 Å
O ×2; neighbours 1 C at 1.23 Å, 2 Na at 2.26 Å
O ×2; neighbours 1 C at 1.19 Å
Volume 137.3 Å³ per formula unit, formation energy -1.999 eV/atom

### Gd3Ga2
Space group P4/mbm (No. 127), 10 atoms in the conventional cell
Cell: a = 7.740 Å, c = 4.271 Å
Gd ×4; neighbours 6 Ga at 3.11–3.15 Å, 11 Gd at 3.57–4.27 Å
Gd ×2; neighbours 4 Ga at 3.09 Å, 10 Gd at 3.57–4.27 Å
Ga ×4; neighbours 1 Ga at 2.60 Å, 8 Gd at 3.09–3.15 Å
Volume 127.9 Å³ per formula unit, formation energy -0.570 eV/atom

YPdGe polymorphs (±7 meV/atom)

A) C2/m, 57.4 Å³ per formula unit, energy above the lowest 88 meV/atom; a = 10.357 Å, b = 4.303 Å, c = 6.960 Å, β = 132.2 °
   Y: 6 Ge at 3.02–3.24 Å, 6 Pd at 3.03–3.18 Å, 6 Y at 3.42–4.30 Å
   Ge: 3 Pd at 2.49–2.71 Å, 1 Ge at 2.57 Å, 6 Y at 3.02–3.24 Å
   Pd: 3 Ge at 2.49–2.71 Å, 1 Pd at 2.82 Å, 6 Y at 3.03–3.18 Å
B) Imm2, 56.9 Å³ per formula unit, energy above the lowest 0 meV/atom; a = 4.351 Å, b = 20.844 Å, c = 7.529 Å
   Y: 6 Pd at 2.93–3.21 Å, 6 Ge at 2.98–3.23 Å, 6 Y at 3.51–4.35 Å
   Ge: 3 to 4 Pd at 2.53–2.88 Å, 0 to 1 Ge at 2.71 Å, 6 Y at 2.98–3.23 Å
   Pd: 3 to 4 Ge at 2.53–2.88 Å, 6 Y at 2.93–3.21 Å, 0 to 1 Pd at 2.99 Å

YPd2Al polymorphs

A) P6_3/mmc, 73.3 Å³ per formula unit, energy above the lowest 0 meV/atom
   Y: 8 Pd at 2.94–2.98 Å, 6 Al at 3.37 Å, 6 Y at 4.32 Å
   Al: 6 Pd at 2.60 Å, 6 Y at 3.37 Å
   Pd: 3 Al at 2.60 Å, 4 Pd at 2.87–3.11 Å, 4 Y at 2.94–2.98 Å
B) R-3m, 73.6 Å³ per formula unit, energy above the lowest 42 meV/atom
   Y: 8 Pd at 2.89–2.97 Å, 6 Al at 3.37 Å, 6 Y at 4.36 Å
   Al: 6 Pd at 2.60 Å, 6 Y at 3.37 Å
   Pd: 3 Al at 2.60 Å, 3 Pd at 2.84 Å, 4 Y at 2.89–2.97 Å

YPd2Ge polymorphs

A) Pnma, 71.0 Å³ per formula unit, relative energy 0 meV/atom; a = 7.349 Å, b = 7.008 Å, c = 5.518 Å
   Y (0.970, 0.250, 0.644): 5 Ge at 2.97–3.75 Å, 10 Pd at 3.00–3.54 Å, 4 Y at 3.86–3.87 Å
   Ge (0.620, 0.250, 0.356): 6 Pd at 2.50–2.63 Å, 5 Y at 2.97–3.75 Å
   Pd (0.820, 0.052, 0.089): 3 Ge at 2.50–2.63 Å, 4 Pd at 2.78–3.03 Å, 5 Y at 3.00–3.54 Å

B) Cm, 72.5 Å³ per formula unit, relative energy 212 meV/atom; a = 8.762 Å, b = 3.787 Å, c = 4.697 Å, β = 111.4 °
   Y (0.511, 0.000, 0.498): 9 Pd at 2.82–3.87 Å, 4 Ge at 2.95–3.14 Å, 4 Y at 3.79–4.70 Å
   Ge (0.769, 0.500, 0.854): 5 Pd at 2.57–2.72 Å, 4 Y at 2.95–3.14 Å
   Pd (0.480, 0.500, 0.944): 3 Ge at 2.57–2.72 Å, 4 Pd at 2.79–3.35 Å, 5 Y at 2.91–3.87 Å
   Pd (0.740, 0.000, 0.204): 2 Ge at 2.58 Å, 4 Pd at 2.79–3.35 Å, 4 Y at 2.82–3.18 Å